Crystal structure (computed, from a machine-learned potential, ±0.7 kcal/mol per atom)

### Li2Ni2Si3O9
Space group P3_2 (No. 145), 96 atoms in the conventional cell
Cell: a = 9.825 Å, c = 11.973 Å
Li ×3 at 0.8221 0.3391 0.1658; neighbours 4 O at 1.93–2.15 Å
Li ×3 at 0.8538 0.0822 0.0154; neighbours 4 O at 1.87–2.44 Å
Li ×3 at 0.8340 0.3439 0.6715; neighbours 5 O at 2.04–2.39 Å
Li ×3 at 0.9948 0.6062 0.7906; neighbours 5 O at 1.90–2.31 Å
Si ×3 at 0.7997 0.2826 0.9196; neighbours 4 O at 1.59–1.64 Å
Si ×3 at 0.9652 0.1506 0.7658; neighbours 4 O at 1.61–1.63 Å
Si ×3 at 0.8573 0.8322 0.8899; neighbours 4 O at 1.57–1.65 Å
Si ×3 at 0.8485 0.3509 0.4272; neighbours 4 O at 1.59–1.65 Å
Si ×3 at 0.2834 0.8292 0.4460; neighbours 4 O at 1.60–1.66 Å
Si ×3 at 0.1456 0.5335 0.5798; neighbours 4 O at 1.59–1.67 Å
Ni ×3 at 0.9994 0.1796 0.4930; neighbours 6 O at 1.96–2.33 Å
Ni ×3 at 0.0010 0.6613 0.2411; neighbours 6 O at 2.01–2.25 Å
Ni ×3 at 0.0392 0.6650 0.0037; neighbours 6 O at 2.03–2.09 Å
Ni ×3 at 0.1729 0.4912 0.8450; neighbours 6 O at 1.99–2.31 Å
O ×3 at 0.7647 0.1601 0.4332; neighbours 1 Si at 1.63 Å, 3 Ni at 2.09–2.33 Å
O ×3 at 0.7308 0.2040 0.0375; neighbours 1 Si at 1.59 Å, 4 Li at 1.93–2.10 Å
O ×3 at 0.8600 0.1715 0.8620; neighbours 2 Si at 1.63 Å, 1 Li at 2.02 Å
O ×3 at 0.7899 0.0133 0.2159; neighbours 1 Si at 1.62 Å, 2 Ni at 2.03–2.17 Å, 1 Li at 2.04 Å
O ×3 at 0.7183 0.8650 0.4488; neighbours 1 Si at 1.61 Å, 3 Ni at 2.08–2.25 Å
O ×3 at 0.7064 0.7111 0.8142; neighbours 2 Si at 1.63–1.66 Å, 2 Li at 2.07–2.44 Å
O ×3 at 0.8882 0.1349 0.6440; neighbours 1 Si at 1.61 Å, 2 Ni at 2.04–2.12 Å, 1 Li at 2.39 Å
O ×3 at 0.8071 0.8731 0.0041; neighbours 1 Si at 1.57 Å, 1 Li at 1.87 Å, 1 Ni at 1.96 Å
O ×3 at 0.9546 0.9881 0.8091; neighbours 2 Si at 1.63–1.65 Å, 1 Ni at 2.17 Å
O ×3 at 0.7408 0.3914 0.5106; neighbours 2 Si at 1.64 Å, 2 Li at 2.15–2.28 Å
O ×3 at 0.8688 0.4401 0.3122; neighbours 1 Si at 1.59 Å, 2 Li at 1.95–2.39 Å, 1 Ni at 2.08 Å
O ×3 at 0.9393 0.4596 0.9141; neighbours 1 Si at 1.59 Å, 1 Li at 1.94 Å, 2 Ni at 2.05–2.31 Å
O ×3 at 0.0132 0.3983 0.4936; neighbours 2 Si at 1.65–1.67 Å, 1 Ni at 2.09 Å
O ×3 at 0.2052 0.7758 0.3250; neighbours 1 Si at 1.60 Å, 2 Ni at 2.00 Å
O ×3 at 0.0666 0.4953 0.7007; neighbours 1 Si at 1.60 Å, 2 Li at 1.90–2.04 Å, 1 Ni at 2.03 Å
O ×3 at 0.1706 0.7004 0.5371; neighbours 2 Si at 1.61 Å
O ×3 at 0.1334 0.5962 0.1288; neighbours 1 Si at 1.62 Å, 3 Ni at 2.05–2.18 Å
O ×3 at 0.2190 0.7021 0.8988; neighbours 1 Si at 1.59 Å, 2 Ni at 1.99–2.05 Å, 1 Li at 2.31 Å
Volume 166.8 Å³ per formula unit, formation energy −930 kcal/mol